## Relaxed crystal structures (calculated, ±0.07 eV per atom)

KMgMn2Cr2O10
Space group P1 (No. 1), 16 atoms in the conventional cell
Cell: a = 5.315 Å, b = 5.588 Å, c = 8.583 Å, α = 79.86 °, β = 77.92 °, γ = 63.79 °
K ×1 at 0.4499 0.5416 0.5218
Mg ×1 at 0.1371 0.2439 0.3220
Mn ×1 at 0.4729 0.0131 0.0054
Mn ×1 at 0.9954 0.5502 0.9719
Cr ×1 at 0.0740 0.0715 0.7361
Cr ×1 at 0.9514 0.8770 0.2654
O ×1 at 0.1705 0.2123 0.8661
O ×1 at 0.8372 0.8671 0.0872
O ×1 at 0.2177 0.1089 0.5473
O ×1 at 0.9392 0.6184 0.3929
O ×1 at 0.1822 0.7513 0.7877
O ×1 at 0.7349 0.2049 0.7560
O ×1 at 0.7728 0.1808 0.3285
O ×1 at 0.2879 0.8623 0.2296
O ×1 at 0.6559 0.7114 0.8993
O ×1 at 0.2760 0.3400 0.1032
Volume 222.6 Å³ per formula unit, formation energy -31.31 eV per formula unit

UZrC2
Space group R-3m (No. 166), 12 atoms in the conventional cell
Cell: a = 3.398 Å, c = 16.826 Å
Zr ×3 at 0.3333 0.6667 0.1667
U ×3 at 0.6667 0.3333 0.3333
C ×6 at 0.0000 0.0000 0.2486
Volume 56.1 Å³ per formula unit, formation energy -2.96 eV per formula unit

Na2U2O7
Space group P2_1/m (No. 11), 22 atoms in the conventional cell
Cell: a = 6.369 Å, b = 7.798 Å, c = 6.861 Å, β = 111.27 °
Na ×2 at 0.5000 0.5000 0.5000
Na ×2 at 0.5123 0.7500 0.9884
U ×2 at 0.0000 0.0000 0.0000
U ×2 at 0.0066 0.2500 0.5376
O ×2 at 0.0548 0.2500 0.8901
O ×4 at 0.9817 0.9552 0.6790
O ×4 at 0.6876 0.4725 0.8977
O ×2 at 0.3152 0.2500 0.6342
O ×2 at 0.6939 0.2500 0.4310
Volume 158.8 Å³ per formula unit, formation energy -33.50 eV per formula unit

Tb3Y
Space group I4/mmm (No. 139), 8 atoms in the conventional cell
Cell: a = 5.010 Å, c = 10.007 Å
Tb ×4 at 0.5000 0.0000 0.7500
Tb ×2 at 0.5000 0.5000 0.0000
Y ×2 at 0.5000 0.5000 0.5000
Volume 125.6 Å³ per formula unit, formation energy 0.17 eV per formula unit

UNi4Zn
Space group F-43m (No. 216), 24 atoms in the conventional cell
Cell: a = 6.854 Å
U ×4 at 0.7500 0.2500 0.7500
Zn ×4 at 0.0000 0.0000 0.0000
Ni ×16 at 0.8739 0.6261 0.8739
Volume 80.5 Å³ per formula unit, formation energy -2.05 eV per formula unit

Zn3N
Space group Cm (No. 8), 8 atoms in the conventional cell
Cell: a = 10.184 Å, b = 3.438 Å, c = 3.236 Å, β = 103.61 °
Zn ×2 at 0.1791 0.5000 0.0625
Zn ×2 at 0.0410 0.0000 0.4248
Zn ×2 at 0.3303 0.0000 0.7136
N ×2 at 0.9495 0.5000 0.2991
Volume 55.1 Å³ per formula unit, formation energy 0.96 eV per formula unit

Ba3AsP
Space group Imm2 (No. 44), 10 atoms in the conventional cell
Cell: a = 4.736 Å, b = 6.343 Å, c = 15.032 Å
Ba ×2 at 0.5000 0.5000 0.0964
Ba ×2 at 0.0000 0.0000 0.2964
Ba ×2 at 0.0000 0.0000 0.0072
As ×2 at 0.0000 0.5000 0.9500
P ×2 at 0.5000 0.0000 0.1478
Volume 225.8 Å³ per formula unit, formation energy -5.54 eV per formula unit

Li3MnF6
Space group P1 (No. 1), 30 atoms in the conventional cell
Cell: a = 4.940 Å, b = 8.290 Å, c = 8.352 Å, α = 63.39 °, β = 83.82 °, γ = 85.65 °
Li ×1 at 0.0307 0.6851 0.3511
Li ×1 at 0.5283 0.9720 0.3022
Li ×1 at 0.0008 0.3381 0.6290
Li ×1 at 0.5098 0.1979 0.7983
Li ×1 at 0.0770 0.0731 0.3472
Li ×1 at 0.8569 0.9416 0.6448
Li ×1 at 0.9022 0.4390 0.8902
Li ×1 at 0.0833 0.5204 0.1325
Li ×1 at 0.5554 0.7307 0.0093
Mn ×1 at 0.5579 0.3477 0.3383
Mn ×1 at 0.4196 0.6567 0.6682
Mn ×1 at 0.0173 0.0046 0.9907
F ×1 at 0.6937 0.0767 0.0700
F ×1 at 0.2817 0.2730 0.2516
F ×1 at 0.7546 0.4288 0.1122
F ×1 at 0.7266 0.0886 0.4127
F ×1 at 0.3471 0.5952 0.2231
F ×1 at 0.8880 0.7680 0.0812
F ×1 at 0.1658 0.9303 0.2357
F ×1 at 0.3729 0.2733 0.5594
F ×1 at 0.8490 0.4319 0.4018
F ×1 at 0.8517 0.0958 0.7463
F ×1 at 0.6425 0.7421 0.4544
F ×1 at 0.1631 0.5714 0.5803
F ×1 at 0.2089 0.9051 0.5603
F ×1 at 0.6607 0.4178 0.7503
F ×1 at 0.1404 0.2422 0.8914
F ×1 at 0.6663 0.7310 0.7766
F ×1 at 0.2026 0.5778 0.8845
F ×1 at 0.3450 0.9441 0.9064
Volume 101.3 Å³ per formula unit, formation energy -30.11 eV per formula unit